# Isostructural Z3TaO7, Z = La, Ce, Pr, Nd, Gd, Tb, Tm and Lu, Cmcm (No. 63) (computed, ±0.03 eV per atom)

compound: La3TaO7, Ce3TaO7, Pr3TaO7, Nd3TaO7, Gd3TaO7, Tb3TaO7, Tm3TaO7, Lu3TaO7
a (Å): 11.146, 11.003, 10.938, 10.867, 10.659, 10.593, 10.412, 10.336
b (Å): 7.541, 7.459, 7.424, 7.399, 7.314, 7.275, 7.209, 7.191
c (Å): 7.751, 7.693, 7.658, 7.626, 7.516, 7.485, 7.393, 7.343
volume per formula unit (Å³): 162.9, 157.8, 155.5, 153.3, 146.5, 144.2, 138.7, 136.4
Z–O distance (Å): 2.33, 2.30, 2.28, 2.27, 2.23, 2.21, 2.17, 2.15
energy of formation (eV per formula unit): -40.36, -40.59, -40.33, -40.38, -40.51, -40.73, -40.92, -40.88